Reactions of solids, 0 K (calculated, machine-learned potential)

PtF4 + MnF2 → MnPtF6
Formation energies (kcal/mol): PtF4 -144.5; MnF2 -206.8; MnPtF6 -370.9.
ΔE = 1×(-370.9) − 1×(-144.5) − 1×(-206.8) ≈ -20 ± 1.3 kcal/mol

3 P2O5 + Sm2O3 → 2 SmP3O9
Formation energies (kcal/mol): P2O5 -364; Sm2O3 -434; SmP3O9 -850.
ΔE = 2×(-850) − 3×(-364) − 1×(-434) = -174 ± 10 kcal/mol

2 RbBr + CeBr3 → Rb2CeBr5
Formation energies (kcal/mol): RbBr -93; CeBr3 -207; Rb2CeBr5 -402.
ΔE = 1×(-402) − 2×(-93) − 1×(-207) = -9 ± 1.3 kcal/mol

SnF4 + FeF2 → FeSnF6
Formation energies (kcal/mol): SnF4 -297.7; FeF2 -170.7; FeSnF6 -484.1.
ΔE = 1×(-484.1) − 1×(-297.7) − 1×(-170.7) ≈ -16 ± 1.3 kcal/mol

2 CuO + Nd2O3 → Cu2Nd2O5
Formation energies (kcal/mol): CuO -37; Nd2O3 -432; Cu2Nd2O5 -502.
ΔE = 1×(-502) − 2×(-37) − 1×(-432) = 4 ± 3 kcal/mol

2 PbCl2 + KCl → KPb2Cl5
Formation energies (kcal/mol): PbCl2 -86; KCl -104; KPb2Cl5 -278.
ΔE = 1×(-278) − 2×(-86) − 1×(-104) = -2 ± 1.3 kcal/mol

* * *

Numbers of F neighbours of Pt, 46 sites with F alone

| neighbours | share |
| --- | --- |
| 6 | 89% |
| 4 | 7% |
| 2 | 4% |